Relaxed crystal structures (calculated, machine-learned potential, ±0.05 eV/atom)

### Na4Al3Si3ClO16
Space group P1 (No. 1), 54 atoms in the conventional cell
Cell: a = 9.004 Å, b = 9.074 Å, c = 9.086 Å, α = 90.59 °, β = 90.10 °, γ = 90.07 °
Na ×1 at 0.2190 0.2264 0.2450; neighbours 7 O at 2.30–2.98 Å, 1 Cl at 3.29 Å
Na ×1 at 0.2409 0.7468 0.7570; neighbours 8 O at 2.30–3.00 Å, 1 Cl at 3.27 Å
Na ×1 at 0.2667 0.2867 0.7030; neighbours 7 O at 2.33–2.95 Å, 2 Cl at 3.33–3.41 Å
Na ×1 at 0.2382 0.7496 0.2502; neighbours 8 O at 2.34–3.01 Å
Na ×1 at 0.6899 0.7024 0.7057; neighbours 8 O at 2.36–3.01 Å, 1 Cl at 3.26 Å
Na ×1 at 0.7026 0.2913 0.2964; neighbours 7 O at 2.33–2.98 Å, 1 Cl at 3.38 Å
Na ×1 at 0.7953 0.2018 0.7920; neighbours 6 O at 2.32–2.95 Å
Na ×1 at 0.7911 0.7934 0.2039; neighbours 7 O at 2.36–3.00 Å
Al ×1 at 0.9856 0.5022 0.7508; neighbours 4 O at 1.72–1.74 Å
Al ×1 at 0.2432 0.9968 0.5055; neighbours 4 O at 1.73–1.75 Å
Al ×1 at 0.4945 0.2478 0.0002; neighbours 4 O at 1.74 Å
Al ×1 at 0.4955 0.7481 0.0009; neighbours 4 O at 1.73 Å
Al ×1 at 0.7439 0.9978 0.4981; neighbours 4 O at 1.73 Å
Al ×1 at 0.9949 0.4932 0.2511; neighbours 4 O at 1.73 Å
Si ×1 at 0.9902 0.7464 0.5037; neighbours 4 O at 1.62 Å
Si ×1 at 0.9902 0.2491 0.4990; neighbours 4 O at 1.60–1.62 Å
Si ×1 at 0.2439 0.4938 0.9967; neighbours 4 O at 1.61 Å
Si ×1 at 0.4926 0.0018 0.2506; neighbours 4 O at 1.61 Å
Si ×1 at 0.4990 0.9972 0.7519; neighbours 4 O at 1.61 Å
Si ×1 at 0.7435 0.4987 0.0031; neighbours 4 O at 1.61 Å
Cl ×1 at 0.1396 0.0405 0.9416; neighbours 2 O at 1.48 Å, 3 Na at 3.27–3.33 Å
Cl ×1 at 0.4709 0.5157 0.4873; neighbours 4 O at 1.43–1.45 Å, 3 Na at 3.26–3.41 Å
O ×1 at 0.0350 0.6402 0.3671; neighbours 1 Si at 1.62 Å, 1 Al at 1.73 Å, 2 Na at 2.34–3.00 Å
O ×1 at 0.0286 0.3592 0.6331; neighbours 1 Si at 1.60 Å, 1 Al at 1.72 Å, 2 Na at 2.33–2.93 Å
O ×1 at 0.1372 0.8421 0.5442; neighbours 1 Si at 1.62 Å, 1 Al at 1.74 Å, 2 Na at 2.32–2.94 Å
O ×1 at 0.1376 0.1518 0.4720; neighbours 1 Si at 1.61 Å, 1 Al at 1.73 Å, 2 Na at 2.30–2.68 Å
O ×1 at 0.1440 0.5345 0.8549; neighbours 1 Si at 1.62 Å, 1 Al at 1.73 Å, 2 Na at 2.30–2.85 Å
O ×1 at 0.1489 0.4535 0.1418; neighbours 1 Si at 1.62 Å, 1 Al at 1.74 Å, 2 Na at 2.36–2.96 Å
O ×1 at 0.3394 0.3492 0.9493; neighbours 1 Si at 1.62 Å, 1 Al at 1.74 Å, 1 Na at 2.39 Å
O ×1 at 0.3436 0.6369 0.0357; neighbours 1 Si at 1.61 Å, 1 Al at 1.73 Å, 2 Na at 2.39–2.88 Å
O ×1 at 0.3534 0.0412 0.6578; neighbours 1 Si at 1.62 Å, 1 Al at 1.75 Å, 2 Na at 2.39–3.00 Å
O ×1 at 0.3494 0.9620 0.3492; neighbours 1 Si at 1.61 Å, 1 Al at 1.74 Å, 2 Na at 2.34–2.84 Å
O ×1 at 0.3808 0.3841 0.4864; neighbours 1 Cl at 1.44 Å, 2 Na at 2.40–2.98 Å
O ×1 at 0.4305 0.6076 0.3674; neighbours 1 Cl at 1.43 Å, 1 Na at 2.41 Å
O ×1 at 0.4574 0.8538 0.8472; neighbours 1 Si at 1.61 Å, 1 Al at 1.74 Å, 2 Na at 2.32–2.81 Å
O ×1 at 0.4470 0.1439 0.1531; neighbours 1 Si at 1.62 Å, 1 Al at 1.74 Å, 2 Na at 2.34–2.95 Å
O ×1 at 0.5490 0.1381 0.8517; neighbours 1 Si at 1.62 Å, 1 Al at 1.74 Å, 1 Na at 2.36 Å
O ×1 at 0.5369 0.8601 0.1511; neighbours 1 Si at 1.62 Å, 1 Al at 1.73 Å, 2 Na at 2.42–3.01 Å
O ×1 at 0.4504 0.5938 0.6258; neighbours 1 Cl at 1.45 Å, 2 Na at 2.47–2.62 Å
O ×1 at 0.6256 0.4755 0.4754; neighbours 1 Cl at 1.44 Å, 2 Na at 2.42–2.98 Å
O ×1 at 0.6393 0.9512 0.6509; neighbours 1 Si at 1.62 Å, 1 Al at 1.73 Å, 2 Na at 2.36–2.95 Å
O ×1 at 0.6372 0.0469 0.3466; neighbours 1 Si at 1.62 Å, 1 Al at 1.74 Å, 2 Na at 2.34–2.97 Å
O ×1 at 0.6514 0.6442 0.9577; neighbours 1 Si at 1.62 Å, 1 Al at 1.74 Å, 2 Na at 2.38–2.89 Å
O ×1 at 0.6425 0.3599 0.0523; neighbours 1 Si at 1.62 Å, 1 Al at 1.74 Å, 1 Na at 2.37 Å
O ×1 at 0.8363 0.4485 0.8587; neighbours 1 Si at 1.62 Å, 1 Al at 1.74 Å, 2 Na at 2.34–3.01 Å
O ×1 at 0.8445 0.5442 0.1435; neighbours 1 Si at 1.61 Å, 1 Al at 1.74 Å, 2 Na at 2.37–2.98 Å
O ×1 at 0.8487 0.8437 0.4537; neighbours 1 Si at 1.62 Å, 1 Al at 1.73 Å, 2 Na at 2.37–3.00 Å
O ×1 at 0.8461 0.1537 0.5436; neighbours 1 Si at 1.61 Å, 1 Al at 1.73 Å, 2 Na at 2.34–2.89 Å
O ×1 at 0.0355 0.0557 0.1589; neighbours 1 O at 1.30 Å, 1 Na at 2.39 Å
O ×1 at 0.1276 0.8782 0.9523; neighbours 1 Cl at 1.48 Å, 1 Na at 2.36 Å
O ×1 at 0.9416 0.6585 0.6508; neighbours 1 Si at 1.62 Å, 1 Al at 1.74 Å, 2 Na at 2.36–2.97 Å
O ×1 at 0.9528 0.3345 0.3476; neighbours 1 Si at 1.62 Å, 1 Al at 1.74 Å, 2 Na at 2.33–2.75 Å
O ×1 at 0.0306 0.1100 0.8400; neighbours 1 Cl at 1.49 Å, 2 Na at 2.32–2.95 Å
O ×1 at 0.0220 0.9156 0.1866; neighbours 1 O at 1.30 Å, 2 Na at 2.36–2.53 Å
Volume 371.1 Å³ per formula unit, formation energy −2.564 eV/atom

---

### CaGe2
Space group P6_3mc (No. 186), 6 atoms in the conventional cell
Cell: a = 3.976 Å, c = 10.184 Å
Ca ×2 at 0.3333 0.6667 0.2935; neighbours 7 Ge at 3.00–3.17 Å, 6 Ca at 3.98 Å
Ge ×2 at 0.3333 0.6667 0.6044; neighbours 3 Ge at 2.53 Å, 4 Ca at 3.00–3.17 Å
Ge ×2 at 0.0000 0.0000 0.9991; neighbours 3 Ge at 2.53 Å, 3 Ca at 3.11 Å
Volume 69.7 Å³ per formula unit, formation energy −0.487 eV/atom